Average voltages against K, lowest structures at 0 K (calculated, machine-learned potential, ±0.12 V)

composition without K	step	K per unit of it	voltage against K metal (V)
ZrTe3	ZrTe3 to K2ZrTe3	0 to 2	1.85

* * *

Lowest-energy products of mixtures of solids, 0 K

9 ZrTe2 + 12 Tm -> 12 TmTe + 2 Zr2Te + Zr5Te4
Formation energies (kcal/mol): ZrTe2 -71.0; Tm 0.0; TmTe -73.3; Zr2Te -54.8; Zr5Te4 -207.0.
ΔE = 12×(-73.3) + 2×(-54.8) + 1×(-207.0) − 9×(-71.0) − 12×(0.0) ≈ -557 ± 30 kcal/mol

2 CuO + 4 Rb2O -> Rb2O2 + 2 Rb3CuO2
Formation energies (kcal/mol): CuO -37.1; Rb2O -77.4; Rb2O2 -111.6; Rb3CuO2 -167.3.
ΔE = 1×(-111.6) + 2×(-167.3) − 2×(-37.1) − 4×(-77.4) ≈ -62 ± 6 kcal/mol

* * *

Polymorphs of Li7Zr3NbTe4O24 (±7 meV/atom)

a) P1, 416.2 Å³ per formula unit, relative energy 1 meV/atom; a = 5.129 Å, b = 5.441 Å, c = 33.838 Å, α = 87.9 °, β = 90.0 °, γ = 61.9 °
   Li: 6 O at 1.92–2.44 Å
   Zr: 6 O at 1.99–2.14 Å
   Nb: 6 O at 1.88–2.09 Å
   Te: 6 O at 1.87–1.97 Å
   O: 1 Te at 1.87–1.97 Å, 1 to 2 Li at 1.92–2.44 Å, 0 to 1 Zr at 1.99–2.14 Å, 0 to 1 Nb at 1.88–2.09 Å
b) R3, 416.6 Å³ per formula unit, relative energy 0 meV/atom; a = 5.131 Å, c = 54.808 Å
   Li: 3 to 6 O at 1.97–2.44 Å
   Zr: 6 O at 2.04–2.12 Å
   Nb: 6 O at 1.96–1.98 Å
   Te: 6 O at 1.89–1.93 Å
   O: 1 Te at 1.89–1.93 Å, 1 to 2 Li at 1.97–2.44 Å, 0 to 1 Zr at 2.04–2.12 Å, 0 to 1 Nb at 1.96–1.98 Å

* * *

Tellurides of Zr (±0.7 kcal/mol per atom of the compound)

Zr2Te: Te per Zr 0.50; formation energy per Zr -27 kcal/mol; formation energy per Te -55 kcal/mol. Zr5Te4: Te per Zr 0.80; formation energy per Zr -41 kcal/mol; formation energy per Te -52 kcal/mol. ZrTe: Te per Zr 1.00; formation energy per Zr -51 kcal/mol; formation energy per Te -51 kcal/mol. Zr5Te6: Te per Zr 1.20; formation energy per Zr -55 kcal/mol; formation energy per Te -46 kcal/mol. Zr2Te3: Te per Zr 1.50; formation energy per Zr -62 kcal/mol; formation energy per Te -41 kcal/mol. ZrTe2: Te per Zr 2.00; formation energy per Zr -71 kcal/mol; formation energy per Te -36 kcal/mol. ZrTe3: Te per Zr 3.00; formation energy per Zr -76 kcal/mol; formation energy per Te -25 kcal/mol. ZrTe5: Te per Zr 5.00; formation energy per Zr -79 kcal/mol; formation energy per Te -16 kcal/mol.

5 Zr2Te + 3 Te → 2 Zr5Te4: -140 ± 16 kcal/mol, or -47 per Te
Zr5Te4 + Te → 5 ZrTe: -46 ± 9 kcal/mol, or -46 per Te
5 ZrTe + Te → Zr5Te6: -20 ± 10 kcal/mol, or -20 per Te
2 Zr5Te6 + 3 Te → 5 Zr2Te3: -69 ± 20 kcal/mol, or -23 per Te
Zr2Te3 + Te -> 2 ZrTe2: -19 ± 5 kcal/mol, or -19 per Te
ZrTe2 + Te → ZrTe3: -5 ± 4 kcal/mol, or -5 per Te

* * *

Lowest-energy products of mixtures of solids, 0 K

3 ZrTe2 + 4 Y -> Y2Te3 + 2 YTe + Zr3Te   -180 ± 11 kcal/mol
2 AuCl3 + 3 Sr -> 2 Au + 3 SrCl2   -543 ± 5 kcal/mol
PuF4 + MnF2: no products of lower energy found

* * *

Polymorphs of Zr3Te (±7 meV/atom)

A) I-4, 89.6 Å³ per formula unit, energy above the lowest 0 meV/atom; a = 11.303 Å, c = 5.612 Å
   Zr (0.896, 0.919, 0.285): 2 Te at 2.88–3.01 Å, 12 Zr at 2.99–3.84 Å
   Zr (0.479, 0.141, 0.022): 4 Te at 2.90–2.93 Å, 11 Zr at 3.18–4.12 Å
   Zr (0.782, 0.815, 0.738): 3 Te at 2.88–3.07 Å, 11 Zr at 3.08–4.12 Å
   Te (0.466, 0.211, 0.524): 9 Zr at 2.88–3.07 Å
B) C2/m, 91.8 Å³ per formula unit, energy above the lowest 280 meV/atom; a = 9.808 Å, b = 5.655 Å, c = 9.958 Å, β = 94.0 °
   Zr (0.339, 0.000, 0.074): 3 Te at 2.95–3.08 Å, 13 Zr at 3.22–3.77 Å
   Zr (0.077, 0.255, 0.263): 9 Zr at 2.77–3.77 Å, 3 Te at 2.82–3.01 Å
   Zr (0.333, 0.000, 0.444): 10 Zr at 3.29–3.69 Å, 5 Te at 3.29–3.77 Å
   Zr (0.500, 0.500, 0.000): 2 Te at 2.75 Å, 10 Zr at 3.04–3.35 Å
   Te (0.313, 0.500, 0.193): 10 Zr at 2.75–3.77 Å
   Te (0.500, 0.500, 0.500): 10 Zr at 2.91–3.35 Å

* * *

Crystal structures (±0.03 eV/atom)

ZrTe6Cl6
Space group Pbcm (No. 57), 52 atoms in the conventional cell
Cell: a = 10.868 Å, b = 10.818 Å, c = 13.152 Å
Zr ×4 at 0.2399 0.7002 0.7500
Te ×4 at 0.2321 0.2632 0.7500
Te ×4 at 0.5175 0.7500 0.0000
Te ×8 at 0.8867 0.8718 0.9775
Te ×8 at 0.6804 0.9020 0.1019
Cl ×8 at 0.3457 0.5713 0.6189
Cl ×8 at 0.1441 0.8287 0.8823
Cl ×4 at 0.5836 0.1617 0.2500
Cl ×4 at 0.9310 0.4454 0.2500
Volume 386.6 Å³ per formula unit, formation energy −0.939 eV/atom

KTmMo2O8
Space group Pbcn (No. 60), 48 atoms in the conventional cell
Cell: a = 5.032 Å, b = 18.153 Å, c = 7.838 Å
K ×4 at 0.0000 0.2273 0.2500
Tm ×4 at 0.0000 0.9952 0.2500
Mo ×8 at 0.0217 0.6005 0.0138
O ×8 at 0.1087 0.6879 0.4806
O ×8 at 0.2665 0.9006 0.3346
O ×8 at 0.2489 0.9671 0.0049
O ×8 at 0.2431 0.5938 0.1917
Volume 179.0 Å³ per formula unit, formation energy −2.563 eV/atom

* * *

Crystal structures (±1.2 kcal/mol per atom)

ZrGeTe
Space group P4/nmm (No. 129), 6 atoms in the conventional cell, origin choice 2
Cell: a = 3.856 Å, c = 8.579 Å
Zr ×2 at 0.7500 0.7500 0.2475; neighbours 4 Ge at 2.87 Å, 5 Te at 2.95–3.22 Å, 4 Zr at 3.86 Å
Ge ×2 at 0.2500 0.7500 0.0000; neighbours 4 Ge at 2.73 Å, 4 Zr at 2.87 Å
Te ×2 at 0.7500 0.7500 0.6224; neighbours 5 Zr at 2.95–3.22 Å
Volume 63.8 Å³ per formula unit, formation energy −64 kcal/mol

Tl2CuAsO4
Space group P2_1 (No. 4), 16 atoms in the conventional cell
Cell: a = 5.783 Å, b = 5.415 Å, c = 8.620 Å, β = 96.98 °
Tl ×2 at 0.2637 0.5054 0.8066; neighbours 5 O at 2.56–3.01 Å
Tl ×2 at 0.2289 0.9922 0.4936; neighbours 4 O at 2.52–3.04 Å
Cu ×2 at 0.1945 0.9541 0.0113; neighbours 3 O at 1.88–2.39 Å
As ×2 at 0.2544 0.5117 0.2182; neighbours 4 O at 1.68–1.71 Å
O ×2 at 0.6726 0.3168 0.7956; neighbours 1 As at 1.71 Å, 1 Cu at 1.90 Å, 2 Tl at 2.59–2.79 Å
O ×2 at 0.6500 0.9223 0.5981; neighbours 1 As at 1.68 Å, 2 Tl at 2.52–2.58 Å
O ×2 at 0.9586 0.5026 0.1914; neighbours 1 As at 1.70 Å, 1 Cu at 1.88 Å, 3 Tl at 2.98–3.04 Å
O ×2 at 0.3730 0.3423 0.0842; neighbours 1 As at 1.68 Å, 1 Cu at 2.39 Å, 2 Tl at 2.56–2.85 Å
Volume 134.0 Å³ per formula unit, formation energy −204 kcal/mol

Li3Ni2P3O12
Space group P1 (No. 1), 80 atoms in the conventional cell
Cell: a = 9.429 Å, b = 9.435 Å, c = 9.491 Å, α = 84.83 °, β = 85.30 °, γ = 86.73 °
Li: neighbours 3 to 6 O at 1.83–2.48 Å
Ni: neighbours 6 O at 1.82–2.11 Å
P: neighbours 4 O at 1.49–1.65 Å
O: neighbours 1 P at 1.49–1.65 Å, 0 to 2 Ni at 1.82–2.11 Å, 0 to 3 Li at 1.83–2.48 Å
Volume 209.2 Å³ per formula unit, formation energy −988 kcal/mol

LiAgZn2
Space group Fm-3m (No. 225), 16 atoms in the conventional cell
Cell: a = 6.187 Å
Li ×4 at 0.0000 0.5000 0.0000; neighbours 8 Zn at 2.68 Å, 6 Ag at 3.09 Å
Zn ×8 at 0.7500 0.2500 0.2500; neighbours 4 Ag at 2.68 Å, 4 Li at 2.68 Å
Ag ×4 at 0.0000 0.0000 0.0000; neighbours 8 Zn at 2.68 Å, 6 Li at 3.09 Å
Volume 59.2 Å³ per formula unit, formation energy −15 kcal/mol
Same arrangement of atoms: LaErIn2, TmScHg2, CaSmCd2, Be2PdCu

Ba3Br4Cl2
Space group P1 (No. 1), 36 atoms in the conventional cell
Cell: a = 8.135 Å, b = 10.729 Å, c = 13.589 Å, α = 71.76 °, β = 89.87 °, γ = 89.84 °
Ba ×1 at 0.7643 0.9932 0.6217; neighbours 3 Cl at 3.07–3.12 Å, 6 Br at 3.18–3.60 Å
Ba ×1 at 0.7530 0.6588 0.9540; neighbours 2 Cl at 3.08 Å, 7 Br at 3.18–3.67 Å
Ba ×1 at 0.7644 0.3264 0.2884; neighbours 3 Cl at 3.07–3.12 Å, 6 Br at 3.18–3.59 Å
Ba ×1 at 0.2542 0.1686 0.7090; neighbours 3 Cl at 3.12 Å, 6 Br at 3.21–3.60 Å
Ba ×1 at 0.2526 0.8422 0.0469; neighbours 2 Cl at 3.09 Å, 7 Br at 3.19–3.71 Å
Ba ×1 at 0.2547 0.5016 0.3757; neighbours 3 Cl at 3.12–3.13 Å, 6 Br at 3.22–3.60 Å
Ba ×1 at 0.2395 0.6698 0.7036; neighbours 3 Cl at 3.09–3.14 Å, 6 Br at 3.19–3.55 Å
Ba ×1 at 0.2397 0.3296 0.0456; neighbours 3 Cl at 3.09–3.15 Å, 6 Br at 3.18–3.57 Å
Ba ×1 at 0.2389 0.0030 0.3772; neighbours 4 Cl at 3.09–3.12 Å, 5 Br at 3.33–3.54 Å
Ba ×1 at 0.7398 0.5030 0.6269; neighbours 2 Cl at 3.07–3.19 Å, 7 Br at 3.16–3.50 Å
Ba ×1 at 0.7398 0.1707 0.9589; neighbours 2 Cl at 3.07–3.18 Å, 7 Br at 3.17–3.51 Å
Ba ×1 at 0.7388 0.8360 0.2941; neighbours 2 Cl at 3.07–3.18 Å, 7 Br at 3.17–3.48 Å
Br ×1 at 0.5325 0.8022 0.5250; neighbours 5 Ba at 3.35–3.50 Å
Br ×1 at 0.5298 0.4667 0.8579; neighbours 5 Ba at 3.31–3.48 Å
Br ×1 at 0.5318 0.1334 0.1932; neighbours 5 Ba at 3.35–3.51 Å
Br ×1 at 0.0301 0.7000 0.4751; neighbours 5 Ba at 3.39–3.54 Å
Br ×1 at 0.0303 0.3664 0.8077; neighbours 5 Ba at 3.37–3.57 Å
Br ×1 at 0.0286 0.0353 0.1431; neighbours 5 Ba at 3.31–3.53 Å
Br ×1 at 0.4711 0.8633 0.8022; neighbours 5 Ba at 3.38–3.71 Å
Br ×1 at 0.4710 0.5245 0.1416; neighbours 5 Ba at 3.37–3.70 Å
Br ×1 at 0.4704 0.1943 0.4719; neighbours 5 Ba at 3.33–3.60 Å
Br ×1 at 0.9717 0.9721 0.8598; neighbours 5 Ba at 3.35–3.67 Å
Br ×1 at 0.9716 0.6368 0.1950; neighbours 5 Ba at 3.35–3.67 Å
Br ×1 at 0.9723 0.3022 0.5258; neighbours 5 Ba at 3.36–3.59 Å
Br ×1 at 0.6439 0.8707 0.0605; neighbours 4 Ba at 3.17–3.21 Å
Br ×1 at 0.6446 0.5367 0.3941; neighbours 4 Ba at 3.17–3.22 Å
Br ×1 at 0.6440 0.2043 0.7262; neighbours 4 Ba at 3.16–3.21 Å
Br ×1 at 0.1460 0.6297 0.9394; neighbours 4 Ba at 3.18–3.22 Å
Cl ×1 at 0.1435 0.2938 0.2727; neighbours 4 Ba at 3.09–3.12 Å
Cl ×1 at 0.1435 0.9613 0.6053; neighbours 4 Ba at 3.09–3.12 Å
Cl ×1 at 0.3559 0.1299 0.9388; neighbours 4 Ba at 3.09–3.18 Å
Cl ×1 at 0.3546 0.7959 0.2751; neighbours 4 Ba at 3.10–3.18 Å
Cl ×1 at 0.3553 0.4616 0.6050; neighbours 4 Ba at 3.09–3.19 Å
Cl ×1 at 0.8589 0.3719 0.0610; neighbours 4 Ba at 3.07–3.15 Å
Cl ×1 at 0.8601 0.0385 0.3946; neighbours 4 Ba at 3.07–3.12 Å
Cl ×1 at 0.8592 0.7055 0.7273; neighbours 4 Ba at 3.07–3.14 Å
Volume 281.6 Å³ per formula unit, formation energy −568 kcal/mol

Li3BiB4O9
Space group P2_1/m (No. 11), 34 atoms in the conventional cell
Cell: a = 5.682 Å, b = 8.225 Å, c = 7.453 Å, β = 109.27 °
Li ×4 at 0.3044 0.4818 0.2547; neighbours 5 O at 1.98–2.23 Å
Li ×2 at 0.0612 0.7500 0.9869; neighbours 6 O at 1.88–2.34 Å
Bi ×2 at 0.1364 0.7500 0.5578; neighbours 4 O at 2.12–2.43 Å
B ×2 at 0.4870 0.7500 0.2212; neighbours 4 O at 1.41–1.51 Å
B ×2 at 0.4041 0.2500 0.0643; neighbours 4 O at 1.41–1.51 Å
B ×4 at 0.2090 0.4559 0.8169; neighbours 3 O at 1.37 Å
O ×4 at 0.3502 0.1016 0.7113; neighbours 2 B at 1.38–1.51 Å, 1 Li at 2.13 Å
O ×2 at 0.4022 0.7500 0.0138; neighbours 2 B at 1.41–1.46 Å, 1 Li at 1.88 Å
O ×2 at 0.4831 0.2500 0.2707; neighbours 1 B at 1.45 Å, 1 Bi at 2.12 Å, 2 Li at 2.14 Å
O ×4 at 0.2342 0.3942 0.9940; neighbours 2 B at 1.38–1.51 Å, 2 Li at 1.99–2.10 Å
O ×2 at 0.2787 0.7500 0.2835; neighbours 1 B at 1.41 Å, 3 Li at 2.15–2.23 Å, 1 Bi at 2.43 Å
O ×4 at 0.0314 0.9293 0.7374; neighbours 1 B at 1.37 Å, 2 Li at 1.98–2.34 Å, 1 Bi at 2.20 Å
Volume 164.4 Å³ per formula unit, formation energy −948 kcal/mol

LiGd2Ir
Space group Fm-3m (No. 225), 16 atoms in the conventional cell
Cell: a = 6.973 Å
Li ×4 at 0.0000 0.0000 0.0000; neighbours 8 Gd at 3.02 Å
Gd ×8 at 0.2500 0.7500 0.7500; neighbours 4 Li at 3.02 Å, 4 Ir at 3.02 Å, 6 Gd at 3.49 Å
Ir ×4 at 0.5000 0.5000 0.5000; neighbours 8 Gd at 3.02 Å
Volume 84.8 Å³ per formula unit, formation energy −42 kcal/mol
Same arrangement of atoms: Y2RhAu, Ba2PdTl, Sr2HgGe, Sr2AuSb

Li5CrV3O8
Space group P6_3mc (No. 186), 34 atoms in the conventional cell
Cell: a = 5.823 Å, c = 9.740 Å
Li ×2 at 0.0000 0.0000 0.0138; neighbours 4 O at 1.84 Å
Li ×2 at 0.6667 0.3333 0.2267; neighbours 6 O at 2.10–2.14 Å
Li ×6 at 0.8052 0.6103 0.4433; neighbours 6 O at 1.90–2.33 Å
V ×6 at 0.8277 0.6555 0.7130; neighbours 6 O at 2.02–2.09 Å, 2 V at 2.81 Å
Cr ×2 at 0.6667 0.3333 0.9719; neighbours 6 O at 2.03 Å
O ×6 at 0.8323 0.6646 0.0899; neighbours 4 Li at 1.85–2.33 Å, 1 Cr at 2.03 Å, 2 V at 2.09 Å
O ×6 at 0.5094 0.4906 0.8417; neighbours 3 Li at 1.90–2.10 Å, 1 Cr at 2.03 Å, 2 V at 2.04 Å
O ×2 at 0.0000 0.0000 0.3251; neighbours 4 Li at 1.84–2.28 Å, 3 V at 2.05 Å
O ×2 at 0.6667 0.3333 0.5899; neighbours 3 Li at 2.00 Å, 3 V at 2.02 Å
Volume 143.0 Å³ per formula unit, formation energy −910 kcal/mol